# Relaxed crystal structures (calculated, machine-learned potential, ±0.05 eV/atom)

### NdNiSb
Space group P6_3/mmc (No. 194), 6 atoms in the conventional cell
Cell: a = 4.351 Å, c = 8.040 Å
Nd ×2 at 0.0000 0.0000 0.0000; neighbours 6 Sb at 3.22 Å, 6 Ni at 3.22 Å, 8 Nd at 4.02–4.35 Å
Ni ×2 at 0.3333 0.6667 0.2500; neighbours 3 Sb at 2.51 Å, 6 Nd at 3.22 Å
Sb ×2 at 0.3333 0.6667 0.7500; neighbours 3 Ni at 2.51 Å, 6 Nd at 3.22 Å
Volume 65.9 Å³ per formula unit, formation energy -1.003 eV/atom

### CsAl3Si3O12
Space group Cc (No. 9), 76 atoms in the conventional cell
Cell: a = 9.105 Å, b = 5.267 Å, c = 21.615 Å, β = 99.34 °
Cs ×4 at 0.5047 0.6114 0.2567; neighbours 12 O at 2.95–3.70 Å
Al ×4 at 0.4068 0.7722 0.4973; neighbours 6 O at 1.78–2.00 Å
Al ×4 at 0.5899 0.7860 0.9978; neighbours 6 O at 1.82–1.98 Å
Al ×4 at 0.8755 0.5961 0.3725; neighbours 4 O at 1.72–1.74 Å
Si ×4 at 0.2036 0.6123 0.3699; neighbours 4 O at 1.60–1.66 Å
Si ×4 at 0.7914 0.6158 0.1260; neighbours 4 O at 1.60–1.64 Å
Si ×4 at 0.1204 0.5991 0.1263; neighbours 4 O at 1.59–1.64 Å
O ×4 at 0.0329 0.6662 0.3407; neighbours 1 Si at 1.61 Å, 1 Al at 1.73 Å, 2 Cs at 2.95–3.43 Å
O ×4 at 0.9677 0.6189 0.1568; neighbours 2 Si at 1.63 Å, 2 Cs at 3.36–3.42 Å
O ×4 at 0.2447 0.3291 0.3526; neighbours 1 Si at 1.60 Å, 1 Al at 1.72 Å, 2 Cs at 2.99–3.70 Å
O ×4 at 0.2209 0.8505 0.1464; neighbours 2 Si at 1.63 Å, 2 Cs at 3.46–3.60 Å
O ×4 at 0.3039 0.8133 0.3395; neighbours 1 Si at 1.61 Å, 1 Al at 1.73 Å, 2 Cs at 2.96–3.39 Å
O ×4 at 0.2129 0.3516 0.1576; neighbours 2 Si at 1.64 Å, 2 Cs at 3.33–3.42 Å
O ×4 at 0.2306 0.6564 0.4471; neighbours 1 Si at 1.66 Å, 2 Al at 1.84–1.89 Å
O ×4 at 0.7726 0.6614 0.0519; neighbours 1 Si at 1.60 Å, 2 Al at 1.86–1.98 Å
O ×4 at 0.5346 0.5387 0.4718; neighbours 1 O at 1.57 Å, 2 Al at 1.84 Å
O ×4 at 0.4773 0.5399 0.0339; neighbours 1 O at 1.57 Å, 2 Al at 1.89 Å
O ×4 at 0.9341 0.5467 0.4523; neighbours 3 Al at 1.74–1.82 Å
O ×4 at 0.0755 0.5557 0.0527; neighbours 1 Si at 1.59 Å, 2 Al at 1.87–2.00 Å
Volume 255.7 Å³ per formula unit, formation energy -3.048 eV/atom

### Li4Co2MnO7
Space group P1 (No. 1), 28 atoms in the conventional cell
Cell: a = 5.700 Å, b = 6.335 Å, c = 7.419 Å, α = 114.53 °, β = 100.70 °, γ = 104.13 °
Li ×1 at 0.0700 0.5514 0.7033; neighbours 6 O at 2.00–2.19 Å
Li ×1 at 0.6519 0.1386 0.4282; neighbours 6 O at 2.05–2.16 Å
Li ×1 at 0.9296 0.4311 0.2906; neighbours 6 O at 1.97–2.12 Å
Li ×1 at 0.5022 0.0062 0.0025; neighbours 6 O at 1.98–2.11 Å
Li ×1 at 0.7855 0.2828 0.8522; neighbours 6 O at 1.97–2.13 Å
Li ×1 at 0.3460 0.8628 0.5649; neighbours 6 O at 2.03–2.19 Å
Li ×1 at 0.2148 0.7265 0.1582; neighbours 6 O at 2.01–2.19 Å
Li ×1 at 0.1378 0.1375 0.4300; neighbours 6 O at 1.98–2.06 Å
Mn ×1 at 0.0049 0.0045 0.0078; neighbours 6 O at 1.85–1.95 Å
Mn ×1 at 0.5627 0.5637 0.7082; neighbours 6 O at 1.84–1.98 Å
Co ×1 at 0.7168 0.7157 0.1442; neighbours 6 O at 1.89–1.96 Å
Co ×1 at 0.2840 0.2857 0.8550; neighbours 6 O at 1.89–1.94 Å
Co ×1 at 0.8588 0.8589 0.5701; neighbours 6 O at 1.89–1.96 Å
Co ×1 at 0.4285 0.4282 0.2861; neighbours 6 O at 1.91–1.92 Å
O ×1 at 0.8825 0.6599 0.9314; neighbours 2 Mn at 1.91–1.98 Å, 1 Co at 1.94 Å, 3 Li at 2.10–2.13 Å
O ×1 at 0.4659 0.2386 0.6581; neighbours 1 Mn at 1.85 Å, 1 Co at 1.91 Å, 4 Li at 1.98–2.13 Å
O ×1 at 0.7319 0.5096 0.5034; neighbours 1 Mn at 1.91 Å, 2 Co at 1.92–1.96 Å, 3 Li at 2.07 Å
O ×1 at 0.3097 0.0808 0.2028; neighbours 1 Mn at 1.85 Å, 1 Co at 1.92 Å, 4 Li at 1.98–2.16 Å
O ×1 at 0.5883 0.3748 0.0751; neighbours 3 Co at 1.91–1.92 Å, 3 Li at 2.07–2.13 Å
O ×1 at 0.1616 0.9433 0.7881; neighbours 2 Co at 1.92 Å, 1 Mn at 1.95 Å, 3 Li at 2.08–2.19 Å
O ×1 at 0.0087 0.7809 0.3554; neighbours 2 Co at 1.89 Å, 4 Li at 1.97–2.03 Å
O ×1 at 0.2783 0.5070 0.5057; neighbours 1 Mn at 1.84 Å, 1 Co at 1.92 Å, 4 Li at 2.03–2.11 Å
O ×1 at 0.8265 0.0549 0.1973; neighbours 1 Mn at 1.85 Å, 1 Co at 1.93 Å, 4 Li at 1.99–2.08 Å
O ×1 at 0.1233 0.3432 0.0704; neighbours 1 Mn at 1.90 Å, 2 Co at 1.92–1.94 Å, 3 Li at 2.10–2.13 Å
O ×1 at 0.6957 0.9151 0.7858; neighbours 1 Co at 1.95 Å, 2 Mn at 1.95 Å, 3 Li at 2.07–2.19 Å
O ×1 at 0.9731 0.2003 0.6506; neighbours 2 Co at 1.89 Å, 4 Li at 1.97–2.05 Å
O ×1 at 0.5542 0.7704 0.3528; neighbours 3 Co at 1.90–1.92 Å, 3 Li at 2.06–2.12 Å
O ×1 at 0.4069 0.6276 0.9214; neighbours 1 Mn at 1.90 Å, 2 Co at 1.92–1.96 Å, 3 Li at 2.07–2.19 Å
Volume 111.7 Å³ per formula unit, formation energy -1.932 eV/atom

### VOF3
Space group P2_12_12_1 (No. 19), 20 atoms in the conventional cell
Cell: a = 5.315 Å, b = 5.547 Å, c = 10.062 Å
V ×4 at 0.2585 0.9525 0.3819; neighbours 1 O at 1.56 Å, 4 F at 1.72–2.55 Å
O ×4 at 0.4551 0.9406 0.7926; neighbours 1 V at 1.56 Å
F ×4 at 0.1080 0.7301 0.4761; neighbours 2 V at 1.75–2.55 Å
F ×4 at 0.1436 0.8119 0.9802; neighbours 1 V at 1.72 Å
F ×4 at 0.0236 0.1621 0.7707; neighbours 1 V at 1.73 Å
Volume 74.2 Å³ per formula unit, formation energy -2.631 eV/atom